# Crystal structures (calculated, ±5 kJ/mol per atom)

Li4Co3Fe3Te2O16
Space group P1 (No. 1), 28 atoms in the conventional cell
Cell: a = 5.868 Å, b = 5.873 Å, c = 9.610 Å, α = 90.47 °, β = 90.05 °, γ = 119.78 °
Li ×1 at 0.6692 0.3355 0.0899; neighbours 4 O at 1.92–1.99 Å
Li ×1 at 0.0019 0.0046 0.0150; neighbours 4 O at 1.81–2.06 Å
Li ×1 at 0.0039 0.0104 0.5171; neighbours 4 O at 1.81–2.12 Å
Li ×1 at 0.3361 0.6693 0.5902; neighbours 4 O at 1.91–1.98 Å
Fe ×1 at 0.8295 0.6605 0.7868; neighbours 6 O at 1.91–2.09 Å
Fe ×1 at 0.1691 0.8274 0.2876; neighbours 6 O at 1.90–2.10 Å
Fe ×1 at 0.6581 0.8273 0.2869; neighbours 6 O at 1.90–2.10 Å
Co ×1 at 0.3451 0.1720 0.7885; neighbours 6 O at 1.96–2.14 Å
Co ×1 at 0.8245 0.1717 0.7862; neighbours 6 O at 1.87–2.15 Å
Co ×1 at 0.1726 0.3448 0.2879; neighbours 6 O at 1.96–2.14 Å
Te ×1 at 0.6641 0.3287 0.5160; neighbours 6 O at 1.92–1.96 Å
Te ×1 at 0.3296 0.6623 0.0150; neighbours 6 O at 1.90–1.97 Å
O ×1 at 0.3428 0.1670 0.4112; neighbours 1 Te at 1.92 Å, 1 Li at 2.01 Å, 1 Fe at 2.09 Å, 1 Co at 2.13 Å
O ×1 at 0.5216 0.0380 0.6449; neighbours 1 Te at 1.94 Å, 1 Li at 1.95 Å, 2 Co at 2.05–2.10 Å
O ×1 at 0.6796 0.3378 0.8902; neighbours 2 Co at 1.87–1.96 Å, 1 Li at 1.92 Å, 1 Fe at 1.93 Å
O ×1 at 0.9924 0.0015 0.7053; neighbours 1 Li at 1.81 Å, 2 Co at 1.88–1.96 Å, 1 Fe at 1.91 Å
O ×1 at 0.9960 0.9927 0.2033; neighbours 1 Li at 1.81 Å, 2 Fe at 1.90 Å, 1 Co at 1.96 Å
O ×1 at 0.8238 0.1677 0.4102; neighbours 1 Te at 1.92 Å, 1 Li at 2.00 Å, 1 Fe at 2.09 Å, 1 Co at 2.14 Å
O ×1 at 0.5255 0.4871 0.6446; neighbours 1 Te at 1.95 Å, 1 Li at 1.96 Å, 1 Fe at 2.06 Å, 1 Co at 2.13 Å
O ×1 at 0.9630 0.4846 0.6453; neighbours 1 Te at 1.96 Å, 1 Li at 1.98 Å, 1 Fe at 2.08 Å, 1 Co at 2.10 Å
O ×1 at 0.1691 0.3395 0.9145; neighbours 1 Te at 1.90 Å, 1 Li at 1.97 Å, 2 Co at 2.12–2.14 Å
O ×1 at 0.8244 0.6480 0.4063; neighbours 1 Te at 1.95 Å, 2 Fe at 2.10 Å, 1 Li at 2.12 Å
O ×1 at 0.0393 0.5265 0.1462; neighbours 1 Te at 1.95 Å, 1 Li at 1.96 Å, 1 Fe at 2.04 Å, 1 Co at 2.11 Å
O ×1 at 0.4871 0.5261 0.1451; neighbours 1 Te at 1.95 Å, 1 Li at 1.96 Å, 1 Fe at 2.05 Å, 1 Co at 2.12 Å
O ×1 at 0.3407 0.6799 0.3919; neighbours 1 Li at 1.91 Å, 2 Fe at 1.91 Å, 1 Co at 1.97 Å
O ×1 at 0.1686 0.8220 0.9097; neighbours 1 Te at 1.92 Å, 1 Li at 2.04 Å, 1 Fe at 2.09 Å, 1 Co at 2.14 Å
O ×1 at 0.4800 0.9616 0.1470; neighbours 1 Te at 1.97 Å, 1 Li at 1.99 Å, 2 Fe at 2.09 Å
O ×1 at 0.6502 0.8212 0.9091; neighbours 1 Te at 1.93 Å, 1 Li at 2.06 Å, 1 Fe at 2.09 Å, 1 Co at 2.15 Å
Volume 287.5 Å³ per formula unit, formation energy -4418 kJ/mol

---

Yb2AgAu
Space group Fm-3m (No. 225), 16 atoms in the conventional cell
Cell: a = 7.194 Å
Yb ×8 at 0.2500 0.7500 0.7500; neighbours 4 Au at 3.12 Å, 4 Ag at 3.12 Å, 6 Yb at 3.60 Å
Ag ×4 at 0.0000 0.5000 0.0000; neighbours 8 Yb at 3.12 Å
Au ×4 at 0.5000 0.0000 0.5000; neighbours 8 Yb at 3.12 Å
Volume 93.1 Å³ per formula unit, formation energy -196 kJ/mol
Same arrangement of atoms: Sm2IrAu, Sc2AuZn, Ho2OsGa, Pm2HgTl

---

ZnY6Ge2S14
Space group P3 (No. 143), 23 atoms in the conventional cell
Cell: a = 9.772 Å, c = 5.687 Å
Y ×3 at 0.3097 0.1082 0.7485; neighbours 8 S at 2.71–3.20 Å
Y ×3 at 0.0240 0.5578 0.2445; neighbours 8 S at 2.70–3.12 Å
Zn ×1 at 0.6667 0.3333 0.5152; neighbours 6 S at 2.50–2.60 Å
Ge ×1 at 0.0000 0.0000 0.1695; neighbours 4 S at 2.16–2.22 Å
Ge ×1 at 0.3333 0.6667 0.6615; neighbours 4 S at 2.17–2.21 Å
S ×3 at 0.1484 0.2359 0.0086; neighbours 1 Ge at 2.22 Å, 3 Y at 2.78–2.94 Å
S ×3 at 0.1851 0.4305 0.5026; neighbours 1 Ge at 2.21 Å, 3 Y at 2.78–2.96 Å
S ×1 at 0.0000 0.0000 0.5501; neighbours 1 Ge at 2.16 Å, 3 Y at 2.89 Å
S ×1 at 0.3333 0.6667 0.0430; neighbours 1 Ge at 2.17 Å, 3 Y at 2.89 Å
S ×3 at 0.4155 0.1785 0.2878; neighbours 1 Zn at 2.50 Å, 4 Y at 2.70–3.20 Å
S ×3 at 0.9192 0.4915 0.7691; neighbours 1 Zn at 2.60 Å, 4 Y at 2.71–3.12 Å
Volume 470.4 Å³ per formula unit, formation energy -4005 kJ/mol
Same arrangement of atoms: MgHo6Ge2S14, Nd6MnSi2S14, Dy6MnSi2S14, Tm6MnGe2S14

---

Na3Mg3ZrPS5O24
Space group P1 (No. 1), 111 atoms in the conventional cell
Cell: a = 8.655 Å, b = 8.671 Å, c = 21.985 Å, α = 90.11 °, β = 90.07 °, γ = 119.83 °
Na: neighbours 6 to 8 O at 2.25–2.95 Å
Mg: neighbours 6 O at 1.92–2.21 Å
Zr: neighbours 6 O at 1.93–2.15 Å
P: neighbours 4 O at 1.49–1.60 Å
S: neighbours 4 O at 1.44–1.51 Å
O: neighbours 0 to 1 S at 1.44–1.51 Å, 0 to 1 Mg at 1.92–2.21 Å, 0 to 2 Na at 2.25–2.95 Å, 0 to 1 P at 1.49–1.60 Å, 0 to 1 Zr at 1.93–2.15 Å
Volume 477.1 Å³ per formula unit, formation energy -8283 kJ/mol

---

KV2S4
Space group Pm (No. 6), 7 atoms in the conventional cell
Cell: a = 5.646 Å, b = 3.328 Å, c = 7.976 Å, β = 104.02 °
K ×1 at 0.6599 0.5000 0.5023; neighbours 6 S at 3.09–3.14 Å
V ×1 at 0.9967 0.0000 0.0004; neighbours 6 S at 2.36–2.39 Å
V ×1 at 0.5068 0.5000 0.0020; neighbours 6 S at 2.36–2.39 Å
S ×1 at 0.3970 0.0000 0.1838; neighbours 3 V at 2.38 Å, 2 K at 3.10 Å
S ×1 at 0.9028 0.5000 0.1876; neighbours 3 V at 2.36–2.38 Å, 1 K at 3.14 Å
S ×1 at 0.6003 0.0000 0.8159; neighbours 3 V at 2.36 Å, 2 K at 3.09 Å
S ×1 at 0.1065 0.5000 0.8181; neighbours 3 V at 2.38 Å, 1 K at 3.10 Å
Volume 145.4 Å³ per formula unit, formation energy -764 kJ/mol

---

NaV3F10
Space group C2/c (No. 15), 56 atoms in the conventional cell
Cell: a = 7.445 Å, b = 15.596 Å, c = 7.442 Å, β = 119.95 °
Na ×4 at 0.0000 0.3762 0.7500; neighbours 8 F at 2.09–2.66 Å
V ×4 at 0.5000 0.3765 0.7500; neighbours 6 F at 1.91–1.97 Å
V ×4 at 0.0000 0.6269 0.7500; neighbours 6 F at 1.82–1.99 Å
V ×4 at 0.5000 0.6259 0.7500; neighbours 6 F at 1.81–1.99 Å
F ×4 at 0.0000 0.5105 0.7500; neighbours 1 V at 1.82 Å, 1 Na at 2.09 Å
F ×4 at 0.5000 0.7419 0.7500; neighbours 1 V at 1.81 Å, 1 Na at 2.09 Å
F ×8 at 0.6993 0.8718 0.1597; neighbours 2 V at 1.91–1.99 Å, 1 Na at 2.64 Å
F ×8 at 0.4119 0.6203 0.4600; neighbours 2 V at 1.92–1.97 Å, 1 Na at 2.66 Å
F ×8 at 0.2117 0.6273 0.0501; neighbours 2 V at 1.91–1.99 Å, 1 Na at 2.65 Å
F ×4 at 0.5000 0.4991 0.7500; neighbours 2 V at 1.91–1.98 Å
F ×4 at 0.0000 0.7531 0.7500; neighbours 2 V at 1.93–1.97 Å
Volume 187.2 Å³ per formula unit, formation energy -4260 kJ/mol


# Crystal structures (±1.2 kcal/mol per atom)

### Li3Mn2Si2O8
Space group P2_1 (No. 4), 30 atoms in the conventional cell
Cell: a = 5.167 Å, b = 10.614 Å, c = 6.210 Å, β = 91.26 °
Li ×2; neighbours 4 O at 1.90–2.04 Å
Li ×2; neighbours 4 O at 1.85–2.02 Å
Li ×2; neighbours 4 O at 1.89–2.23 Å
Mn ×2; neighbours 4 O at 1.84–1.95 Å
Mn ×2; neighbours 4 O at 1.97–2.09 Å
Si ×2; neighbours 4 O at 1.60–1.66 Å
Si ×2; neighbours 4 O at 1.60–1.67 Å
O ×2; neighbours 1 Si at 1.60 Å, 1 Li at 1.85 Å, 1 Mn at 1.97 Å
O ×2; neighbours 1 Si at 1.63 Å, 2 Li at 1.90–2.04 Å, 1 Mn at 2.04 Å
O ×2; neighbours 1 Si at 1.63 Å, 1 Mn at 1.86 Å, 1 Li at 1.96 Å
O ×2; neighbours 1 Si at 1.66 Å, 1 Mn at 1.95 Å, 2 Li at 1.95–2.00 Å
O ×2; neighbours 1 Si at 1.67 Å, 1 Mn at 1.92 Å, 2 Li at 2.01–2.23 Å
O ×2; neighbours 1 Si at 1.65 Å, 1 Mn at 1.84 Å, 1 Li at 2.02 Å
O ×2; neighbours 1 Si at 1.60 Å, 1 Li at 1.90 Å, 1 Mn at 2.05 Å
O ×2; neighbours 1 Si at 1.63 Å, 2 Li at 1.89–1.94 Å, 1 Mn at 2.09 Å
Volume 170.2 Å³ per formula unit, formation energy -888 kcal/mol

### Na2Y6Ta2Si3S9O48
Space group P1 (No. 1), 210 atoms in the conventional cell
Cell: a = 8.901 Å, b = 14.974 Å, c = 23.665 Å, α = 89.77 °, β = 89.92 °, γ = 89.89 °
Na: neighbours 5 to 7 O at 2.25–3.01 Å
Y: neighbours 6 to 7 O at 2.01–2.86 Å
Ta: neighbours 6 O at 1.80–2.17 Å
Si: neighbours 4 O at 1.58–1.74 Å
S: neighbours 4 O at 1.44–1.54 Å
O: neighbours 0 to 1 S at 1.44–1.54 Å, 0 to 2 Y at 2.01–2.86 Å, 0 to 1 Ta at 1.80–2.17 Å, 0 to 1 Si at 1.58–1.74 Å, 0 to 1 Na at 2.25–3.01 Å
Volume 1051.4 Å³ per formula unit, formation energy -4083 kcal/mol

### Pb4H2CCl6O4
Space group P2_1/m (No. 11), 34 atoms in the conventional cell
Cell: a = 4.166 Å, b = 9.113 Å, c = 16.455 Å, β = 91.83 °
H ×4; neighbours 1 O at 0.97 Å
Pb ×2; neighbours 2 O at 2.67–2.73 Å, 7 Cl at 2.92–3.32 Å
Pb ×2; neighbours 8 Cl at 2.78–3.18 Å
Pb ×4; neighbours 3 O at 2.46–2.59 Å, 6 Cl at 2.97–3.50 Å
C ×2; neighbours 3 O at 1.28–1.30 Å
Cl ×2; neighbours 5 Pb at 2.92–3.17 Å
Cl ×4; neighbours 4 Pb at 2.97–3.32 Å
Cl ×2; neighbours 4 Pb at 2.78–3.06 Å
Cl ×4; neighbours 5 Pb at 2.97–3.50 Å
O ×2; neighbours 1 C at 1.30 Å, 2 Pb at 2.46 Å
O ×2; neighbours 2 H at 0.97 Å, 2 Pb at 2.67–2.73 Å
O ×4; neighbours 1 C at 1.28 Å, 2 Pb at 2.50–2.59 Å
Volume 312.2 Å³ per formula unit, formation energy -506 kcal/mol